## Crystal structures (computed, ±0.05 eV/atom)

Na3Ta2Si3Ge2P3O24
Space group P1 (No. 1), 111 atoms in the conventional cell
Cell: a = 8.543 Å, b = 8.545 Å, c = 21.766 Å, α = 90.12 °, β = 90.08 °, γ = 119.89 °
Na: neighbours 6 to 8 O at 2.29–2.88 Å
Ta: neighbours 6 O at 1.88–2.06 Å
Si: neighbours 4 O at 1.58–1.64 Å
Ge: neighbours 6 O at 1.77–2.04 Å
P: neighbours 4 O at 1.51–1.55 Å
O: neighbours 0 to 1 P at 1.51–1.55 Å, 0 to 1 Ta at 1.88–2.06 Å, 0 to 1 Si at 1.58–1.64 Å, 0 to 2 Na at 2.29–2.88 Å, 0 to 1 Ge at 1.77–2.04 Å
Volume 459.1 Å³ per formula unit, formation energy -2.687 eV/atom

Li3Ni2P3O12
Space group C2/c (No. 15), 80 atoms in the conventional cell
Cell: a = 11.116 Å, b = 12.412 Å, c = 6.043 Å, β = 113.20 °
Li ×4 at 0.5000 0.5271 0.2500
Li ×4 at 0.5000 0.7909 0.2500
Li ×4 at 0.5000 0.0000 0.5000
Ni ×8 at 0.7875 0.1622 0.3731
P ×8 at 0.2356 0.0991 0.6326
P ×4 at 0.5000 0.7876 0.7500
O ×8 at 0.8505 0.9985 0.8979
O ×8 at 0.2206 0.1765 0.8267
O ×8 at 0.1716 0.1653 0.3977
O ×8 at 0.6220 0.9219 0.2980
O ×8 at 0.6050 0.1353 0.2349
O ×8 at 0.4572 0.2831 0.0207
Volume 191.6 Å³ per formula unit, formation energy -2.156 eV/atom

Tm3AlC
Space group I4mm (No. 107), 10 atoms in the conventional cell
Cell: a = 4.818 Å, c = 9.299 Å
Tm ×2 at 0.0000 0.0000 0.2608
Tm ×4 at 0.0000 0.5000 0.5017
Al ×2 at 0.5000 0.5000 0.2349
C ×2 at 0.0000 0.0000 0.5011
Volume 107.9 Å³ per formula unit, formation energy -0.335 eV/atom

Be3H4As2O10
Space group C2/c (No. 15), 76 atoms in the conventional cell
Cell: a = 16.297 Å, b = 4.627 Å, c = 9.826 Å, β = 93.75 °
Be ×8 at 0.7529 0.4442 0.3392
Be ×4 at 0.5000 0.1951 0.7500
As ×8 at 0.6545 0.0536 0.9018
H ×8 at 0.9071 0.8395 0.8956
H ×8 at 0.9360 0.8916 0.3087
O ×8 at 0.6643 0.9259 0.0606
O ×8 at 0.9388 0.5204 0.1671
O ×8 at 0.8239 0.0956 0.1004
O ×8 at 0.7754 0.6080 0.1970
O ×8 at 0.5474 0.4241 0.6515
Volume 184.8 Å³ per formula unit, formation energy -1.916 eV/atom

Tl3AsO4
Space group P6_3 (No. 173), 16 atoms in the conventional cell
Cell: a = 8.482 Å, c = 5.171 Å
Tl ×6 at 0.0900 0.3549 0.5003
As ×2 at 0.6667 0.3333 0.4850
O ×6 at 0.1203 0.5190 0.0860
O ×2 at 0.6667 0.3333 0.1542
Volume 161.1 Å³ per formula unit, formation energy -1.168 eV/atom

Li7Co3Mn2O12
Space group Pm (No. 6), 24 atoms in the conventional cell
Cell: a = 5.042 Å, b = 2.826 Å, c = 14.025 Å, β = 90.45 °
Li ×1 at 0.6582 0.0000 0.8271
Li ×1 at 0.8049 0.5000 0.6777
Li ×1 at 0.0230 0.0000 0.5006
Li ×1 at 0.1693 0.5000 0.3273
Li ×1 at 0.3444 0.0000 0.1633
Li ×1 at 0.4896 0.5000 0.9951
Li ×1 at 0.1632 0.5000 0.8391
Mn ×1 at 0.9990 0.0000 0.9994
Mn ×1 at 0.5189 0.5000 0.4972
Co ×1 at 0.2904 0.0000 0.6818
Co ×1 at 0.6757 0.0000 0.3304
Co ×1 at 0.8331 0.5000 0.1682
O ×1 at 0.8391 0.5000 0.9310
O ×1 at 0.9912 0.0000 0.7440
O ×1 at 0.2233 0.5000 0.5726
O ×1 at 0.3755 0.0000 0.4159
O ×1 at 0.5352 0.5000 0.2531
O ×1 at 0.6931 0.0000 0.0921
O ×1 at 0.4859 0.5000 0.7467
O ×1 at 0.6743 0.0000 0.5658
O ×1 at 0.8166 0.5000 0.4082
O ×1 at 0.9724 0.0000 0.2476
O ×1 at 0.1311 0.5000 0.0850
O ×1 at 0.2925 0.0000 0.9311
Volume 199.8 Å³ per formula unit, formation energy -1.915 eV/atom

Mg23La6Si
Space group Fm-3m (No. 225), 120 atoms in the conventional cell
Cell: a = 14.579 Å
La ×24 at 0.7938 0.0000 0.0000
Mg ×32 at 0.6222 0.6222 0.6222
Mg ×24 at 0.5000 0.7500 0.7500
Mg ×32 at 0.8291 0.8291 0.8291
Mg ×4 at 0.5000 0.0000 0.0000
Si ×4 at 0.5000 0.5000 0.0000
Volume 774.6 Å³ per formula unit, formation energy -0.180 eV/atom

CN4O2
Space group P1 (No. 1), 28 atoms in the conventional cell
Cell: a = 3.815 Å, b = 11.688 Å, c = 12.956 Å, α = 91.70 °, β = 96.83 °, γ = 96.63 °
C ×1 at 0.9791 0.3251 0.9988
C ×1 at 0.5968 0.6501 0.9831
C ×1 at 0.0156 0.8524 0.4767
C ×1 at 0.6368 0.1737 0.5217
N ×1 at 0.1955 0.3981 0.0489
N ×1 at 0.7164 0.5865 0.9225
N ×1 at 0.1915 0.9251 0.4315
N ×1 at 0.7994 0.1100 0.5783
N ×1 at 0.7627 0.2519 0.9488
N ×1 at 0.4783 0.7138 0.0441
N ×1 at 0.8404 0.7794 0.5220
N ×1 at 0.4742 0.2376 0.4651
N ×1 at 0.3705 0.3514 0.7012
N ×1 at 0.0876 0.6575 0.2919
N ×1 at 0.5275 0.8427 0.7979
N ×1 at 0.9047 0.1708 0.2056
N ×1 at 0.2505 0.3885 0.7654
N ×1 at 0.9723 0.6011 0.2242
N ×1 at 0.4594 0.8796 0.7222
N ×1 at 0.8461 0.1296 0.2776
O ×1 at 0.8995 0.6179 0.7051
O ×1 at 0.4754 0.3933 0.2852
O ×1 at 0.1168 0.1009 0.7999
O ×1 at 0.5577 0.8767 0.2296
O ×1 at 0.2674 0.5396 0.5153
O ×1 at 0.0185 0.4690 0.4834
O ×1 at 0.0224 0.9487 0.0264
O ×1 at 0.2531 0.0289 0.0280
Volume 142.3 Å³ per formula unit, formation energy 0.999 eV/atom